# Crystal structures (computed, machine-learned potential, ±0.07 eV/atom)

### ThRu3Si2
Space group P6/mmm (No. 191), 6 atoms in the conventional cell
Cell: a = 5.577 Å, c = 3.612 Å
Th ×1; neighbours 6 Si at 3.22 Å, 12 Ru at 3.32 Å, 2 Th at 3.61 Å
Si ×2; neighbours 6 Ru at 2.42 Å, 3 Th at 3.22 Å
Ru ×3; neighbours 4 Si at 2.42 Å, 6 Ru at 2.79–3.61 Å, 4 Th at 3.32 Å
Volume 97.3 Å³ per formula unit, formation energy -0.708 eV/atom
Same arrangement of atoms: HfCo3B2, LuCo3B2

---

### ThRuSi3
Space group I4mm (No. 107), 10 atoms in the conventional cell
Cell: a = 4.212 Å, c = 9.811 Å
Th ×2; neighbours 12 Si at 3.08–3.35 Å, 5 Ru at 3.35 Å, 4 Th at 4.21 Å
Si ×2; neighbours 1 Ru at 2.33 Å, 4 Si at 2.60 Å, 4 Th at 3.08 Å
Si ×4; neighbours 2 Ru at 2.35 Å, 2 Si at 2.60 Å, 4 Th at 3.12–3.35 Å
Ru ×2; neighbours 5 Si at 2.33–2.35 Å, 5 Th at 3.35 Å
Volume 87.0 Å³ per formula unit, formation energy -0.740 eV/atom
Same arrangement of atoms: LaCoGe3, YIrSi3, CeFeGe3, BaIrGe3

---

### ThRu2Si2
Space group I4/mmm (No. 139), 10 atoms in the conventional cell
Cell: a = 4.189 Å, c = 9.674 Å
Th ×2; neighbours 8 Ru at 3.20 Å, 10 Si at 3.23–3.56 Å, 4 Th at 4.19 Å
Si ×4; neighbours 4 Ru at 2.38 Å, 1 Si at 2.56 Å, 5 Th at 3.23–3.56 Å
Ru ×4; neighbours 4 Si at 2.38 Å, 4 Ru at 2.96 Å, 4 Th at 3.20 Å
Volume 84.9 Å³ per formula unit, formation energy -0.944 eV/atom
Same arrangement of atoms: NdPt2Ge2, DyRh2Si2, CeIr2Si2, TmNi2Si2

---

### Th2RuSi3
Space group Imm2 (No. 44), 12 atoms in the conventional cell
Cell: a = 4.035 Å, b = 4.207 Å, c = 14.267 Å
Th ×2 at 0.5000 0.5000 0.2494; neighbours 8 Si at 3.11–3.18 Å, 4 Ru at 3.16 Å, 8 Th at 4.04–4.21 Å
Th ×2 at 0.5000 0.0000 0.4975; neighbours 2 Ru at 3.07 Å, 10 Si at 3.14–3.25 Å, 8 Th at 4.04–4.21 Å
Si ×2 at 0.0000 0.5000 0.4153; neighbours 1 Si at 2.38 Å, 2 Ru at 2.39 Å, 6 Th at 3.11–3.14 Å
Si ×2 at 0.0000 0.0000 0.1708; neighbours 1 Ru at 2.35 Å, 2 Si at 2.38 Å, 6 Th at 3.12–3.25 Å
Si ×2 at 0.5000 0.0000 0.0819; neighbours 3 Si at 2.38 Å, 6 Th at 3.15–3.18 Å
Ru ×2 at 0.0000 0.0000 0.3352; neighbours 3 Si at 2.35–2.39 Å, 6 Th at 3.07–3.16 Å
Volume 121.1 Å³ per formula unit, formation energy -0.790 eV/atom

---

### TiRu2Si
Space group Fm-3m (No. 225), 16 atoms in the conventional cell
Cell: a = 5.947 Å
Ti ×4 at 0.5000 0.5000 0.5000; neighbours 8 Ru at 2.58 Å, 6 Si at 2.97 Å
Si ×4 at 0.0000 0.0000 0.0000; neighbours 8 Ru at 2.58 Å, 6 Ti at 2.97 Å
Ru ×8 at 0.2500 0.7500 0.2500; neighbours 4 Si at 2.58 Å, 4 Ti at 2.58 Å, 6 Ru at 2.97 Å
Volume 52.6 Å³ per formula unit, formation energy -0.884 eV/atom
Same arrangement of atoms: OsCoAl2, Pt2CuGa, CoCu2Sn, LuPd2Pb